Polymorphs of Yb3U (calculated, ±7 meV/atom)

1) I4/mmm, 129.4 Å³ per formula unit, relative energy 8 meV/atom; a = 5.069 Å, c = 10.074 Å
   Yb (0.500, 0.000, 0.750): 4 U at 3.57 Å, 8 Yb at 3.57 Å
   Yb (0.500, 0.500, 0.000): 8 Yb at 3.57 Å, 4 U at 3.58 Å
   U (0.500, 0.500, 0.500): 12 Yb at 3.57 Å
2) Fm-3m, 131.3 Å³ per formula unit, relative energy 0 meV/atom; a = 8.067 Å
   Yb (0.250, 0.750, 0.250): 10 Yb at 3.49–4.03 Å, 4 U at 3.49 Å
   Yb (0.000, 0.000, 0.000): 8 Yb at 3.49 Å, 6 U at 4.03 Å
   U (0.500, 0.000, 0.000): 14 Yb at 3.49–4.03 Å